## Crystal structures (calculated, from a machine-learned potential, ±1.2 kcal/mol per atom)

CaH5AsO6
Space group Cc (No. 9), 52 atoms in the conventional cell
Cell: a = 6.136 Å, b = 18.086 Å, c = 5.841 Å, β = 118.35 °
Ca ×4 at 0.3767 0.1647 0.2140; neighbours 7 O at 2.39–2.52 Å
As ×4 at 0.6951 0.1885 0.9142; neighbours 4 O at 1.66–1.79 Å
H ×4 at 0.0662 0.1171 0.7063; neighbours 1 O at 0.96 Å
H ×4 at 0.1910 0.0048 0.2722; neighbours 1 O at 0.97 Å
H ×4 at 0.8199 0.3956 0.2075; neighbours 1 O at 0.99 Å
H ×4 at 0.4986 0.4331 0.7288; neighbours 1 O at 0.97 Å
H ×4 at 0.8812 0.1760 0.3311; neighbours 1 O at 1.01 Å
O ×4 at 0.2264 0.0942 0.8030; neighbours 2 H at 0.96–0.99 Å, 1 Ca at 2.48 Å
O ×4 at 0.1573 0.0573 0.2369; neighbours 2 H at 0.97 Å, 1 Ca at 2.40 Å
O ×4 at 0.5090 0.2478 0.9566; neighbours 1 As at 1.67 Å, 1 Ca at 2.52 Å
O ×4 at 0.4640 0.2794 0.4456; neighbours 1 As at 1.67 Å, 2 Ca at 2.39–2.47 Å
O ×4 at 0.5632 0.1308 0.6645; neighbours 1 As at 1.66 Å, 1 Ca at 2.40 Å
O ×4 at 0.7747 0.1367 0.2041; neighbours 1 H at 1.01 Å, 1 As at 1.79 Å, 1 Ca at 2.52 Å
Volume 142.6 Å³ per formula unit, formation energy -477 kcal/mol

---

Dy2NiAs2
Space group P6_3/mmc (No. 194), 10 atoms in the conventional cell
Cell: a = 4.081 Å, c = 14.030 Å
Dy ×4 at 0.6667 0.3333 0.8826; neighbours 6 As at 2.88–3.00 Å, 3 Ni at 3.00 Å, 10 Dy at 3.72–4.08 Å
Ni ×2 at 0.0000 0.0000 0.7500; neighbours 3 As at 2.36 Å, 6 Dy at 3.00 Å
As ×2 at 0.0000 0.0000 0.0000; neighbours 6 Dy at 2.88 Å
As ×2 at 0.6667 0.3333 0.2500; neighbours 3 Ni at 2.36 Å, 6 Dy at 3.00 Å
Volume 101.2 Å³ per formula unit, formation energy -163 kcal/mol